Mixtures of solids and their lowest-energy products at 0 K (computed)

3 TcO2 + 4 Gd → 3 Tc + 2 Gd2O3   -24.18 ± 0.3 eV
CeO2 + MgO: no products of lower energy found
2 AlN + 3 Y → YAl2 + 2 YN   -2.93 ± 0.6 eV
Rb2Te + PdTe → Rb2PdTe2   -0.33 ± 0.15 eV
UCl6 + 6 Rb → U + 6 RbCl   -15.79 ± 0.3 eV
3 PuO2 + 4 Gd → 3 Pu + 2 Gd2O3   -5.66 ± 0.3 eV
InI3 + Sm → InI + SmI2   -4.25 ± 0.1 eV
SnI4 + TaI5: no products of lower energy found